## Crystal structures of Ta3P (computed, from a machine-learned potential, ±0.6 kcal/mol)

1) P4_2/n, 64.3 Å³ per formula unit, energy above the lowest 0.0 kcal/mol; a = 10.121 Å, c = 5.022 Å; origin choice 2
   Ta (0.846, 0.339, 0.264): 2 P at 2.55–2.57 Å, 13 Ta at 2.66–4.20 Å
   Ta (0.242, 0.395, 0.491): 4 P at 2.54–2.60 Å, 12 Ta at 2.83–4.20 Å
   Ta (0.958, 0.444, 0.756): 3 P at 2.54–3.04 Å, 11 Ta at 2.83–3.45 Å
   P (0.235, 0.457, 0.988): 9 Ta at 2.54–3.04 Å
2) P4_2/nbc, 64.3 Å³ per formula unit, energy above the lowest 0.1 kcal/mol; a = 10.138 Å, c = 5.009 Å; origin choice 2
   Ta (0.843, 0.657, 0.250): 2 P at 2.56 Å, 12 Ta at 2.66–3.17 Å
   Ta (0.250, 0.605, 0.500): 4 P at 2.57 Å, 11 Ta at 2.85–3.33 Å
   Ta (0.951, 0.951, 0.250): 4 P at 2.56–3.28 Å, 11 Ta at 2.85–3.33 Å
   P (0.750, 0.457, 0.000): 10 Ta at 2.56–3.28 Å